# Crystal structures (computed, from a machine-learned potential, ±0.7 kcal/mol per atom)

### PdGeS3
Space group C2/m (No. 12), 20 atoms in the conventional cell
Cell: a = 14.126 Å, b = 3.444 Å, c = 9.098 Å, β = 107.46 °
Ge ×4 at 0.5842 0.5000 0.8097; neighbours 4 S at 2.22 Å
Pd ×4 at 0.8866 0.5000 0.5256; neighbours 4 S at 2.33 Å
S ×4 at 0.6287 0.0000 0.9699; neighbours 2 Ge at 2.22 Å
S ×4 at 0.6758 0.5000 0.6488; neighbours 1 Ge at 2.22 Å, 2 Pd at 2.33 Å
S ×4 at 0.9203 0.0000 0.7061; neighbours 1 Ge at 2.22 Å, 2 Pd at 2.33 Å
Volume 105.6 Å³ per formula unit, formation energy -52 kcal/mol

### CaBi2O5
Space group Cmc2_1 (No. 36), 32 atoms in the conventional cell
Cell: a = 4.250 Å, b = 11.241 Å, c = 11.384 Å
Ca ×4 at 0.0000 0.3085 0.7449; neighbours 6 O at 2.25–2.69 Å
Bi ×4 at 0.5000 0.1439 0.5623; neighbours 6 O at 2.04–2.18 Å
Bi ×4 at 0.0000 0.3739 0.4393; neighbours 6 O at 2.19–2.68 Å
O ×4 at 0.0000 0.2774 0.2236; neighbours 2 Bi at 2.04–2.68 Å, 2 Ca at 2.35 Å
O ×4 at 0.5000 0.3135 0.0655; neighbours 3 Bi at 2.18–2.55 Å, 1 Ca at 2.46 Å
O ×4 at 0.0000 0.1992 0.9551; neighbours 3 Bi at 2.15–2.29 Å, 1 Ca at 2.69 Å
O ×4 at 0.0000 0.4633 0.6104; neighbours 2 Bi at 2.10–2.19 Å, 1 Ca at 2.32 Å
O ×4 at 0.5000 0.0655 0.3990; neighbours 2 Bi at 2.06–2.20 Å, 1 Ca at 2.25 Å
Volume 136.0 Å³ per formula unit, formation energy -289 kcal/mol

### Li7CoMn4O12
Space group Pm (No. 6), 24 atoms in the conventional cell
Cell: a = 5.059 Å, b = 2.818 Å, c = 14.155 Å, β = 91.25 °
Li ×1 at 0.4832 0.5000 0.0081; neighbours 6 O at 1.98–2.18 Å
Li ×1 at 0.3195 0.0000 0.1687; neighbours 6 O at 2.13–2.22 Å
Li ×1 at 0.1667 0.5000 0.3290; neighbours 6 O at 1.96–2.19 Å
Li ×1 at 0.0260 0.0000 0.4958; neighbours 6 O at 2.02–2.12 Å
Li ×1 at 0.6528 0.0000 0.8361; neighbours 6 O at 2.08–2.21 Å
Li ×1 at 0.8471 0.5000 0.6616; neighbours 6 O at 2.06–2.25 Å
Li ×1 at 0.8235 0.5000 0.1699; neighbours 6 O at 2.04–2.07 Å
Mn ×1 at 0.9591 0.0000 0.0092; neighbours 6 O at 1.77–2.13 Å, 2 Mn at 2.82 Å
Mn ×1 at 0.6782 0.0000 0.3286; neighbours 6 O at 1.78–2.02 Å, 2 Mn at 2.82 Å
Mn ×1 at 0.3628 0.0000 0.6623; neighbours 6 O at 1.92–2.24 Å, 2 Mn at 2.82 Å
Mn ×1 at 0.1469 0.5000 0.8341; neighbours 6 O at 1.92–2.22 Å, 2 Mn at 2.82 Å
Co ×1 at 0.5297 0.5000 0.4966; neighbours 6 O at 1.90–1.96 Å
O ×1 at 0.8183 0.5000 0.9283; neighbours 3 Mn at 1.94–2.15 Å, 3 Li at 2.06–2.08 Å
O ×1 at 0.6750 0.0000 0.0794; neighbours 1 Mn at 1.77 Å, 5 Li at 1.98–2.22 Å
O ×1 at 0.5109 0.5000 0.2601; neighbours 2 Mn at 1.90 Å, 4 Li at 2.01–2.13 Å
O ×1 at 0.3803 0.0000 0.4213; neighbours 2 Co at 1.91 Å, 1 Mn at 2.02 Å, 3 Li at 2.10–2.19 Å
O ×1 at 0.0085 0.0000 0.7546; neighbours 3 Mn at 1.93–2.24 Å, 3 Li at 2.08–2.16 Å
O ×1 at 0.2267 0.5000 0.5811; neighbours 2 Mn at 1.94 Å, 1 Co at 1.96 Å, 3 Li at 2.10–2.25 Å
O ×1 at 0.1323 0.5000 0.0763; neighbours 2 Mn at 1.90 Å, 4 Li at 2.04–2.13 Å
O ×1 at 0.9705 0.0000 0.2609; neighbours 1 Mn at 1.78 Å, 5 Li at 1.96–2.22 Å
O ×1 at 0.8145 0.5000 0.4113; neighbours 1 Co at 1.90 Å, 2 Mn at 1.95 Å, 3 Li at 2.12–2.15 Å
O ×1 at 0.6901 0.0000 0.5703; neighbours 2 Co at 1.92 Å, 3 Li at 2.02–2.06 Å, 1 Mn at 2.13 Å
O ×1 at 0.2798 0.0000 0.9143; neighbours 3 Mn at 1.92–2.13 Å, 3 Li at 2.18–2.21 Å
O ×1 at 0.4978 0.5000 0.7421; neighbours 3 Mn at 1.92–2.22 Å, 3 Li at 2.08–2.12 Å
Volume 201.7 Å³ per formula unit, formation energy -1158 kcal/mol

### Li2MnVP3O12
Space group P1 (No. 1), 38 atoms in the conventional cell
Cell: a = 8.174 Å, b = 8.262 Å, c = 8.736 Å, α = 90.42 °, β = 117.49 °, γ = 119.56 °
Li ×1 at 0.8232 0.7367 0.1452; neighbours 4 O at 1.94–2.05 Å
Li ×1 at 0.0687 0.3335 0.1513; neighbours 4 O at 1.89–2.05 Å
Li ×1 at 0.5927 0.9248 0.8535; neighbours 4 O at 1.93–2.08 Å
Li ×1 at 0.1819 0.2668 0.8569; neighbours 4 O at 1.88–1.97 Å
Mn ×1 at 0.6947 0.3456 0.0557; neighbours 6 O at 1.89–2.18 Å
Mn ×1 at 0.2972 0.6520 0.9472; neighbours 6 O at 1.86–2.19 Å
V ×1 at 0.7065 0.8552 0.5665; neighbours 6 O at 1.79–2.00 Å
V ×1 at 0.2930 0.1452 0.4356; neighbours 6 O at 1.79–2.01 Å
P ×1 at 0.7832 0.0380 0.2457; neighbours 4 O at 1.51–1.57 Å
P ×1 at 0.4970 0.4549 0.2538; neighbours 4 O at 1.50–1.54 Å
P ×1 at 0.2261 0.7562 0.2515; neighbours 4 O at 1.51–1.57 Å
P ×1 at 0.7957 0.2560 0.7596; neighbours 4 O at 1.50–1.57 Å
P ×1 at 0.5048 0.5365 0.7574; neighbours 4 O at 1.51–1.55 Å
P ×1 at 0.2039 0.9656 0.7387; neighbours 4 O at 1.50–1.56 Å
O ×1 at 0.6284 0.8425 0.0858; neighbours 1 P at 1.57 Å, 1 Mn at 2.00 Å, 2 Li at 2.05–2.08 Å
O ×1 at 0.0110 0.1283 0.2656; neighbours 1 P at 1.54 Å, 1 Li at 1.94 Å, 1 V at 2.01 Å
O ×1 at 0.7059 0.1741 0.1970; neighbours 1 P at 1.52 Å, 1 Mn at 1.89 Å
O ×1 at 0.6735 0.4936 0.2124; neighbours 1 P at 1.53 Å, 1 Mn at 1.95 Å, 1 Li at 2.03 Å
O ×1 at 0.2950 0.4347 0.0891; neighbours 1 P at 1.54 Å, 2 Li at 1.96 Å, 1 Mn at 2.19 Å
O ×1 at 0.2886 0.7903 0.1095; neighbours 1 P at 1.53 Å, 1 Mn at 1.86 Å
O ×1 at 0.7997 0.9970 0.4184; neighbours 1 P at 1.51 Å, 1 V at 1.92 Å
O ×1 at 0.4007 0.2589 0.2942; neighbours 1 P at 1.54 Å, 1 V at 1.84 Å
O ×1 at 0.5951 0.6155 0.4143; neighbours 1 P at 1.50 Å, 1 V at 1.89 Å
O ×1 at 0.0568 0.5449 0.2161; neighbours 1 P at 1.51 Å, 1 Li at 1.89 Å, 1 Mn at 2.18 Å
O ×1 at 0.1451 0.8844 0.2644; neighbours 1 P at 1.53 Å, 1 Li at 1.94 Å, 1 V at 2.01 Å
O ×1 at 0.4432 0.8267 0.4395; neighbours 1 P at 1.57 Å, 1 V at 1.79 Å
O ×1 at 0.5772 0.1903 0.5920; neighbours 1 P at 1.50 Å, 1 V at 1.90 Å
O ×1 at 0.8630 0.1161 0.7391; neighbours 1 P at 1.54 Å, 1 Li at 1.93 Å, 1 V at 2.00 Å
O ×1 at 0.9791 0.4653 0.8046; neighbours 1 P at 1.51 Å, 1 Mn at 1.93 Å
O ×1 at 0.3872 0.3812 0.5834; neighbours 1 P at 1.51 Å, 1 V at 1.90 Å
O ×1 at 0.6171 0.7419 0.7382; neighbours 1 P at 1.54 Å, 1 Li at 1.95 Å, 1 V at 2.00 Å
O ×1 at 0.1804 0.0009 0.5564; neighbours 1 P at 1.56 Å, 1 V at 1.79 Å
O ×1 at 0.7611 0.2203 0.9216; neighbours 1 P at 1.57 Å, 1 Mn at 1.97 Å, 2 Li at 2.03–2.05 Å
O ×1 at 0.6894 0.5305 0.9206; neighbours 1 P at 1.55 Å, 1 Mn at 1.94 Å, 1 Li at 2.02 Å
O ×1 at 0.3305 0.5080 0.7998; neighbours 1 P at 1.54 Å, 1 Mn at 1.94 Å, 1 Li at 1.97 Å
O ×1 at 0.2961 0.8419 0.7849; neighbours 1 P at 1.50 Å, 1 Li at 1.93 Å, 1 Mn at 2.12 Å
O ×1 at 0.9694 0.8677 0.7042; neighbours 1 P at 1.53 Å, 1 V at 1.86 Å
O ×1 at 0.3493 0.1634 0.8798; neighbours 1 P at 1.52 Å, 1 Li at 1.88 Å, 1 Mn at 2.09 Å
Volume 216.8 Å³ per formula unit, formation energy -1091 kcal/mol